Crystal structures (calculated, ±0.03 eV per atom)

Li3V2P5O16
Space group P2/c (No. 13), 52 atoms in the conventional cell
Cell: a = 4.965 Å, b = 6.894 Å, c = 18.056 Å, β = 93.45 °
Li ×4 at 0.2622 0.3238 0.5342; neighbours 4 O at 1.94–2.17 Å
Li ×2 at 0.5000 0.9902 0.7500; neighbours 4 O at 1.95–2.28 Å
V ×4 at 0.2671 0.8231 0.5898; neighbours 6 O at 2.10–2.23 Å
P ×4 at 0.7761 0.1320 0.5873; neighbours 4 O at 1.51–1.63 Å
P ×4 at 0.7415 0.5328 0.6244; neighbours 4 O at 1.49–1.58 Å
P ×2 at 0.0000 0.7616 0.7500; neighbours 4 O at 1.49–1.57 Å
O ×4 at 0.6130 0.2103 0.5201; neighbours 1 P at 1.52 Å, 1 Li at 1.94 Å, 1 V at 2.12 Å
O ×4 at 0.9155 0.6241 0.5689; neighbours 1 P at 1.50 Å, 1 Li at 2.04 Å, 1 V at 2.23 Å
O ×4 at 0.0627 0.0863 0.5702; neighbours 1 P at 1.51 Å, 1 Li at 2.04 Å, 1 V at 2.10 Å
O ×4 at 0.4441 0.5445 0.6070; neighbours 1 P at 1.49 Å, 1 V at 2.13 Å, 1 Li at 2.17 Å
O ×4 at 0.6254 0.9845 0.6307; neighbours 1 P at 1.51 Å, 1 V at 2.19 Å, 1 Li at 2.28 Å
O ×4 at 0.8182 0.3170 0.6433; neighbours 2 P at 1.57–1.63 Å
O ×4 at 0.8064 0.6195 0.7044; neighbours 2 P at 1.57 Å
O ×4 at 0.1787 0.8721 0.7021; neighbours 1 P at 1.49 Å, 1 Li at 1.95 Å, 1 V at 2.13 Å
Volume 308.5 Å³ per formula unit, formation energy -65.65 eV per formula unit

---

Li6V3P8O29
Space group P1 (No. 1), 92 atoms in the conventional cell
Cell: a = 9.616 Å, b = 9.619 Å, c = 13.844 Å, α = 89.38 °, β = 89.24 °, γ = 60.17 °
Li: neighbours 3 to 4 O at 1.81–2.44 Å
V: neighbours 6 O at 1.75–2.06 Å
P: neighbours 4 O at 1.46–1.61 Å
O: neighbours 1 to 2 P at 1.46–1.61 Å, 0 to 2 Li at 1.81–2.44 Å, 0 to 1 V at 1.75–2.06 Å
Volume 555.3 Å³ per formula unit, formation energy -116.41 eV per formula unit